Relaxed crystal structures (computed, ±1.2 kcal/mol per atom)

### Ba2CuMnP4O14
Space group P1 (No. 1), 22 atoms in the conventional cell
Cell: a = 5.309 Å, b = 7.263 Å, c = 7.545 Å, α = 102.66 °, β = 90.96 °, γ = 94.30 °
Ba ×1; neighbours 11 O at 2.68–3.46 Å
Ba ×1; neighbours 11 O at 2.67–3.40 Å
Mn ×1; neighbours 5 O at 2.06–2.16 Å
Cu ×1; neighbours 5 O at 1.96–2.31 Å
P ×1; neighbours 4 O at 1.51–1.60 Å
P ×1; neighbours 4 O at 1.50–1.60 Å
P ×1; neighbours 4 O at 1.49–1.62 Å
P ×1; neighbours 4 O at 1.48–1.60 Å
O ×1; neighbours 1 P at 1.51 Å, 3 Ba at 2.72–2.88 Å
O ×1; neighbours 1 P at 1.50 Å, 3 Ba at 2.77–2.91 Å
O ×1; neighbours 1 P at 1.52 Å, 1 Mn at 2.09 Å, 2 Ba at 2.90–3.36 Å
O ×1; neighbours 1 P at 1.53 Å, 1 Cu at 1.97 Å, 2 Ba at 2.91–3.46 Å
O ×1; neighbours 2 P at 1.60–1.62 Å
O ×1; neighbours 2 P at 1.60 Å
O ×1; neighbours 1 P at 1.53 Å, 1 Cu at 1.96 Å, 1 Ba at 2.80 Å
O ×1; neighbours 1 P at 1.52 Å, 1 Mn at 2.06 Å, 1 Ba at 2.71 Å
O ×1; neighbours 1 P at 1.56 Å, 1 Cu at 2.07 Å, 1 Mn at 2.16 Å, 1 Ba at 2.94 Å
O ×1; neighbours 1 P at 1.54 Å, 1 Mn at 2.15 Å, 1 Cu at 2.31 Å, 1 Ba at 2.86 Å
O ×1; neighbours 1 P at 1.53 Å, 1 Mn at 2.11 Å, 2 Ba at 2.78–2.90 Å
O ×1; neighbours 1 P at 1.53 Å, 1 Cu at 1.98 Å, 2 Ba at 2.80–2.98 Å
O ×1; neighbours 1 P at 1.49 Å, 2 Ba at 2.67–3.34 Å
O ×1; neighbours 1 P at 1.48 Å, 2 Ba at 2.68–3.40 Å
Volume 282.9 Å³ per formula unit, formation energy -1377 kcal/mol

### Er3Cu3Sb4
Space group I-43d (No. 220), 40 atoms in the conventional cell
Cell: a = 9.433 Å
Er ×12; neighbours 4 Cu at 2.89 Å, 8 Sb at 3.23–3.30 Å, 8 Er at 4.41 Å
Cu ×12; neighbours 4 Sb at 2.62 Å, 4 Er at 2.89 Å
Sb ×16; neighbours 3 Cu at 2.62 Å, 6 Er at 3.23–3.30 Å
Volume 209.8 Å³ per formula unit, formation energy -199 kcal/mol
Same arrangement of atoms: Th3Co3Sb4, U3Rh3Sb4, La3Pt3Bi4, La3Cu3Sb4

### SiO2
Space group C2/m (No. 12), 18 atoms in the conventional cell
Cell: a = 9.030 Å, b = 2.780 Å, c = 7.529 Å, β = 97.10 °
Si ×4; neighbours 4 O at 1.58–1.67 Å
Si ×2; neighbours 6 O at 1.68–1.83 Å
O ×4; neighbours 2 Si at 1.63 Å
O ×4; neighbours 2 Si at 1.58–1.68 Å
O ×4; neighbours 3 Si at 1.67–1.83 Å
Volume 31.3 Å³ per formula unit, formation energy -206 kcal/mol

### MgTm2Tl
Space group Fm-3m (No. 225), 16 atoms in the conventional cell
Cell: a = 7.409 Å
Tm ×8; neighbours 4 Tl at 3.21 Å, 4 Mg at 3.21 Å, 6 Tm at 3.70 Å
Mg ×4; neighbours 8 Tm at 3.21 Å
Tl ×4; neighbours 8 Tm at 3.21 Å
Volume 101.7 Å³ per formula unit, formation energy -27 kcal/mol
Same arrangement of atoms: Ca2AgBi, La2AgPb, LiBa2Hg, MgTm2Al

### BaH2
Space group Pnma (No. 62), 12 atoms in the conventional cell
Cell: a = 6.748 Å, b = 4.101 Å, c = 7.785 Å
Ba ×4; neighbours 9 H at 2.58–2.96 Å
H ×4; neighbours 5 Ba at 2.78–2.96 Å
H ×4; neighbours 4 Ba at 2.58–2.62 Å
Volume 53.9 Å³ per formula unit, formation energy -42 kcal/mol

### Y6MoO12
Space group P-1 (No. 2), 19 atoms in the conventional cell
Cell: a = 5.888 Å, b = 6.642 Å, c = 8.556 Å, α = 100.72 °, β = 94.85 °, γ = 113.05 °
Y ×2; neighbours 7 O at 2.11–2.77 Å
Y ×2; neighbours 6 O at 2.16–2.60 Å
Y ×2; neighbours 6 O at 2.11–2.40 Å
Mo ×1; neighbours 6 O at 1.85–2.01 Å
O ×2; neighbours 1 Mo at 1.92 Å, 3 Y at 2.32–2.40 Å
O ×2; neighbours 1 Mo at 2.01 Å, 3 Y at 2.33–2.39 Å
O ×2; neighbours 1 Mo at 1.85 Å, 3 Y at 2.40–2.77 Å
O ×2; neighbours 4 Y at 2.22–2.31 Å
O ×2; neighbours 3 Y at 2.11–2.25 Å
O ×2; neighbours 3 Y at 2.11–2.21 Å
Volume 297.9 Å³ per formula unit, formation energy -1486 kcal/mol

Relaxed crystal structures (±6 kJ/mol per atom)

ThGa3
Space group P6_3/mmc (No. 194), 8 atoms in the conventional cell
Cell: a = 6.425 Å, c = 4.546 Å
Th ×2; neighbours 12 Ga at 3.11–3.22 Å, 8 Th at 4.35–4.55 Å
Ga ×6; neighbours 6 Ga at 2.74–2.77 Å, 4 Th at 3.11–3.22 Å
Volume 81.3 Å³ per formula unit, formation energy -238 kJ/mol

Mn2SbTe
Space group P-6m2 (No. 187), 4 atoms in the conventional cell
Cell: a = 4.100 Å, c = 6.400 Å
Mn ×2; neighbours 3 Sb at 2.83 Å, 3 Te at 2.88 Å, 2 Mn at 3.11–3.29 Å
Sb ×1; neighbours 6 Mn at 2.83 Å
Te ×1; neighbours 6 Mn at 2.88 Å
Volume 93.2 Å³ per formula unit, formation energy -112 kJ/mol

MgNiFeV4O12
Space group C2 (No. 5), 38 atoms in the conventional cell
Cell: a = 10.819 Å, b = 8.558 Å, c = 5.419 Å, β = 114.49 °
Mg ×2; neighbours 6 O at 2.08–2.17 Å
V ×4; neighbours 4 O at 1.70–1.74 Å
V ×4; neighbours 5 O at 1.71–2.15 Å
Fe ×2; neighbours 6 O at 2.02–2.21 Å
Ni ×2; neighbours 6 O at 2.00–2.04 Å
O ×4; neighbours 1 V at 1.73 Å, 1 Ni at 2.04 Å, 1 Mg at 2.17 Å, 1 Fe at 2.21 Å
O ×4; neighbours 2 V at 1.72–2.15 Å, 1 Fe at 2.10 Å
O ×4; neighbours 1 V at 1.74 Å, 1 Ni at 2.00 Å, 1 Fe at 2.02 Å
O ×4; neighbours 2 V at 1.74–2.00 Å, 1 Mg at 2.16 Å
O ×4; neighbours 2 V at 1.70–1.92 Å
O ×4; neighbours 1 V at 1.71 Å, 1 Ni at 2.01 Å, 1 Mg at 2.08 Å
Volume 228.3 Å³ per formula unit, formation energy -4095 kJ/mol

LiVF5
Space group P2_1/c (No. 14), 28 atoms in the conventional cell
Cell: a = 5.103 Å, b = 9.415 Å, c = 7.413 Å, β = 105.71 °
Li ×4; neighbours 5 F at 1.87–2.00 Å
V ×4; neighbours 6 F at 1.76–1.93 Å
F ×4; neighbours 1 V at 1.76 Å, 1 Li at 2.00 Å
F ×4; neighbours 1 V at 1.77 Å, 1 Li at 2.00 Å
F ×4; neighbours 1 V at 1.87 Å, 2 Li at 1.89–1.98 Å
F ×4; neighbours 1 V at 1.81 Å, 1 Li at 1.87 Å
F ×4; neighbours 2 V at 1.90–1.93 Å
Volume 85.7 Å³ per formula unit, formation energy -2027 kJ/mol